# Crystal structures of CaEuAlBiO6 (computed, ±1.5 kcal/mol)

a) P1, 124.8 Å³ per formula unit, energy above the lowest 0.0 kcal/mol; a = 7.827 Å, b = 7.967 Å, c = 8.008 Å, α = 89.3 °, β = 89.6 °, γ = 89.7 °
   Ca: 7 to 10 O at 2.29–3.15 Å
   Eu: 7 to 9 O at 2.23–3.21 Å
   Al: 6 O at 1.81–2.23 Å
   Bi: 6 O at 2.02–2.51 Å
   O: 1 Al at 1.81–2.23 Å, 1 Bi at 2.02–2.51 Å, 0 to 3 Ca at 2.29–3.15 Å, 0 to 3 Eu at 2.23–3.21 Å

b) F-43m, 121.0 Å³ per formula unit, energy above the lowest 29.1 kcal/mol; a = 7.852 Å
   Ca: 12 O at 2.78 Å
   Eu: 12 O at 2.78 Å
   Al: 6 O at 1.89 Å
   Bi: 6 O at 2.04 Å
   O: 1 Al at 1.89 Å, 1 Bi at 2.04 Å, 2 Eu at 2.78 Å, 2 Ca at 2.78 Å


# Crystal structures of BaEuBiTiO6

1) F-43m, 140.3 Å³ per formula unit, relative energy 42.8 kcal/mol; a = 8.249 Å
   Ba: 12 O at 2.92 Å
   Eu: 12 O at 2.92 Å
   Ti: 6 O at 1.95 Å
   Bi: 6 O at 2.17 Å
   O: 1 Ti at 1.95 Å, 1 Bi at 2.17 Å, 2 Eu at 2.92 Å, 2 Ba at 2.92 Å
2) P1, 146.1 Å³ per formula unit, relative energy 0.0 kcal/mol; a = 8.348 Å, b = 8.354 Å, c = 8.393 Å, α = 89.1 °, β = 87.3 °, γ = 89.6 °
   Ba: 9 to 12 O at 2.58–3.60 Å
   Eu: 6 to 8 O at 2.25–3.29 Å
   Ti: 6 O at 1.80–2.61 Å
   Bi: 5 to 6 O at 2.09–2.78 Å
   O: 1 Ti at 1.80–2.61 Å, 0 to 3 Eu at 2.25–3.29 Å, 0 to 1 Bi at 2.09–2.78 Å, 1 to 3 Ba at 2.58–3.60 Å


# Relaxed crystal structure (±0.03 eV per atom)

### Ba2EuBiO6
Space group Fm-3m (No. 225), 40 atoms in the conventional cell
Cell: a = 8.625 Å
Ba ×8 at 0.2500 0.7500 0.7500; neighbours 12 O at 3.05 Å
Eu ×4 at 0.5000 0.0000 0.0000; neighbours 6 O at 2.24 Å
Bi ×4 at 0.0000 0.0000 0.0000; neighbours 6 O at 2.07 Å
O ×24 at 0.2402 0.0000 0.0000; neighbours 1 Bi at 2.07 Å, 1 Eu at 2.24 Å, 4 Ba at 3.05 Å
Volume 160.4 Å³ per formula unit, formation energy -25.82 eV per formula unit
Same arrangement of atoms: Cs2NaBiCl6, Na2CuScF6, K2LiTlCl6, K2NaGaF6


# Mixtures of solids and their lowest-energy products at 0 K

EuBr2 + Ce: no products of lower energy found
PtO2 + 2 Pd -> Pt + 2 PdO   -60 ± 10 kJ/mol
KI + Hf: no products of lower energy found
ReF7 + AsF5: no products of lower energy found
Hg2F2 + 2 IrF4 -> 2 HgF2 + 2 IrF3   -152 ± 10 kJ/mol
SrTe + Cu: no products of lower energy found


EuBr2 + BeBr2: no products of lower energy found

7 SrO + 6 ReO2 ⟶ 2 Re + Sr7Re4O19
Formation energies (eV): SrO -6.148; ReO2 -4.627; Re 0.000; Sr7Re4O19 -75.788.
ΔE = 2×(0.000) + 1×(-75.788) − 7×(-6.148) − 6×(-4.627) ≈ -4.99 ± 0.6 eV


EuBr3 + Tl → EuBr2 + TlBr   -1.35 ± 0.1 eV
Ag2O + Ac2O3: no products of lower energy found
Tm2Se3 + 2 Rb → Rb2Se + 2 TmSe   -1.16 ± 0.3 eV
6 ZrCl4 + 8 Tm → Tm7Cl15 + TmCl3 + 6 ZrCl   -22.67 ± 0.7 eV
Sm2O3 + W: no products of lower energy found
3 CoI2 + 2 In → 3 Co + 2 InI3   -1.93 ± 0.2 eV
ZrO2 + HgO: no products of lower energy found
3 H2O + 2 Lu → 3 H2 + Lu2O3   -9.83 ± 0.6 eV
2 CdF2 + Hf → 2 Cd + HfF4   -5.50 ± 0.14 eV
CeBr3 + Co: no products of lower energy found


EuBr2 + DyBr3: no products of lower energy found

IrF4 + SrF2: no products of lower energy found

SmI3 + 3 Li → Sm + 3 LiI
Formation energies (eV): SmI3 -6.08; Li 0.00; Sm 0.00; LiI -2.82.
ΔE = 1×(0.00) + 3×(-2.82) − 1×(-6.08) − 3×(0.00) = -2.38 ± 0.14 eV

AlI3 + Y → Al + YI3
Formation energies (eV): AlI3 -3.1389; Y 0.0000; Al 0.0000; YI3 -6.5443.
ΔE = 1×(0.0000) + 1×(-6.5443) − 1×(-3.1389) − 1×(0.0000) ≈ -3.41 ± 0.1 eV

NdBr3 + Be: no products of lower energy found

MnO + Au: no products of lower energy found


EuBr2 + Nd: no products of lower energy found
Yb2O3 + Ru: no products of lower energy found
2 HI + Hg -> H2 + HgI2   -1.09 ± 0.3 eV
Tl2O + 2 Li -> 2 Tl + Li2O   -4.54 ± 0.1 eV
3 EuCl3 + Pr -> 3 EuCl2 + PrCl3   -7.59 ± 0.3 eV
11 Na2Te + 10 SiTe2 -> 2 NaTe3 + 5 Na4Si2Te5   -7.86 ± 1.2 eV